# Relaxed crystal structures (calculated, machine-learned potential, ±0.7 kcal/mol per atom)

### KPrMnWO6
Space group F-43m (No. 216), 40 atoms in the conventional cell
Cell: a = 7.951 Å
K ×4 at 0.5000 0.5000 0.5000
Pr ×4 at 0.0000 0.0000 0.0000
Mn ×4 at 0.2500 0.2500 0.7500
W ×4 at 0.2500 0.7500 0.7500
O ×24 at 0.2500 0.7500 0.9890
Volume 125.7 Å³ per formula unit, formation energy -591 kcal/mol
Same arrangement of atoms: SrEuZrVO6, NaLaMnWO6, KSrBiZrO6, NaPrGaHfO6

### K2MnS2O12
Space group P1 (No. 1), 34 atoms in the conventional cell
Cell: a = 7.200 Å, b = 7.530 Å, c = 10.432 Å, α = 101.21 °, β = 91.56 °, γ = 104.69 °
K ×1 at 0.3850 0.6840 0.9297
K ×1 at 0.5815 0.3275 0.1098
K ×1 at 0.2301 0.8307 0.4798
K ×1 at 0.8239 0.0697 0.5926
Mn ×1 at 0.0416 0.9816 0.1733
Mn ×1 at 0.5984 0.4273 0.4904
S ×1 at 0.3527 0.1311 0.7636
S ×1 at 0.8642 0.6355 0.7208
S ×1 at 0.6455 0.8824 0.2432
S ×1 at 0.1426 0.3997 0.2041
O ×1 at 0.4601 0.3185 0.8443
O ×1 at 0.7163 0.6815 0.8004
O ×1 at 0.6767 0.7091 0.1720
O ×1 at 0.2730 0.4826 0.1163
O ×1 at 0.4780 0.0351 0.6888
O ×1 at 0.7600 0.4318 0.6250
O ×1 at 0.5769 0.8775 0.3721
O ×1 at 0.1809 0.4967 0.3394
O ×1 at 0.1915 0.1412 0.6834
O ×1 at 0.9199 0.7570 0.6278
O ×1 at 0.8596 0.0222 0.2799
O ×1 at 0.2065 0.2070 0.2067
O ×1 at 0.2951 0.0503 0.8820
O ×1 at 0.0220 0.5973 0.7875
O ×1 at 0.5450 0.9722 0.1642
O ×1 at 0.9433 0.3420 0.1559
O ×1 at 0.9669 0.9269 0.0251
O ×1 at 0.1456 0.8436 0.2231
O ×1 at 0.7557 0.1185 0.9110
O ×1 at 0.8926 0.2125 0.8692
O ×1 at 0.4794 0.6060 0.5572
O ×1 at 0.3422 0.5695 0.6275
O ×1 at 0.4388 0.2344 0.4603
O ×1 at 0.7086 0.4972 0.3738
Volume 267.4 Å³ per formula unit, formation energy -540 kcal/mol